Median bond lengths in relaxed crystals (computed)

bond      neighbours  average length, median (Å)  average length, middle 80% (Å)  crystals  example
Cs(I)–Br  6           3.29                        3.27–3.31                       10        Cs3GaBr6
Cs(I)–Br  8           3.66                        3.56–3.70                       12        Cs3Li2Br5
Cs(I)–Br  9           3.72                        3.70–3.83                       6         Cs7Cd3Br13
Cs(I)–Br  12          3.95                        3.82–4.19                       37        Cs2HfBr6

* * *

| bond | neighbours | average length, median (Å) | average length, middle 80% (Å) | crystals | example |
| --- | --- | --- | --- | --- | --- |
| Cs(I)–Cl | 6 | 3.17 | 3.14–3.19 | 14 | CsK2GaCl6 |
| Cs(I)–Cl | 8 | 3.50 | 3.47–3.53 | 11 | Cs3LiCl4 |
| Cs(I)–Cl | 9 | 3.58 | 3.52–3.71 | 10 | CsAgCl2 |
| Cs(I)–Cl | 10 | 3.66 | 3.55–3.70 | 4 | CsLi2Cl3 |
| Cs(I)–Cl | 12 | 3.76 | 3.62–4.01 | 55 | Cs2RbScCl6 |